Crystal structure (computed, from a machine-learned potential, ±1.2 kcal/mol per atom)

LiCa3
Space group P6_3/m (No. 176), 8 atoms in the conventional cell
Cell: a = 7.656 Å, c = 5.947 Å
Li ×2; neighbours 9 Ca at 3.29–3.70 Å
Ca ×6; neighbours 3 Li at 3.29–3.70 Å, 8 Ca at 3.79–4.08 Å
Volume 150.9 Å³ per formula unit, formation energy 5 kcal/mol

---

Li2CaJ (Fm-3m), J = Si, Ge and Sn

compound: Li2CaSi, Li2CaGe, Li2CaSn
a (Å): 6.547, 6.586, 6.879
J–Li distance (Å): 2.83, 2.85, 2.98
formation energy from the elements (kcal/mol): -31, -41, -51

---

LiCa2Z (Fm-3m), Z = Al, Ga, In and Tl (±0.05 eV per atom)

| compound | a (Å) | volume per formula unit (Å³) | Z–Ca distance (Å) | energy of formation (eV per formula unit) |
| --- | --- | --- | --- | --- |
| LiCa2Al | 7.595 | 109.5 | 3.29 | -0.59 |
| LiCa2Ga | 7.480 | 104.6 | 3.24 | -1.06 |
| LiCa2In | 7.691 | 113.8 | 3.33 | -1.31 |
| LiCa2Tl | 7.645 | 111.7 | 3.31 | -1.38 |

---

Li2CaG (Fm-3m), G = Ga, In and Tl (±1.2 kcal/mol per atom)

| compound | a (Å) | volume per formula unit (Å³) | G–Li distance (Å) | energy of formation (kcal/mol) |
| --- | --- | --- | --- | --- |
| Li2CaGa | 6.828 | 79.6 | 2.96 | -19 |
| Li2CaIn | 7.037 | 87.1 | 3.05 | -27 |
| Li2CaTl | 6.977 | 84.9 | 3.02 | -27 |

---

CaMg6ZO8 (P4/mmm), Z = Ti, Mn, Fe, Co, Ni and Cu (±0.7 kcal/mol per atom)

{"compound": "CaMg6TiO8", "a (Å)": "4.328", "c (Å)": "8.584", "volume per formula unit (Å³)": "160.8", "Z–O distance (Å)": "2.16", "formation energy (kcal/mol)": "-1090"}
{"compound": "CaMg6MnO8", "a (Å)": "4.329", "c (Å)": "8.595", "volume per formula unit (Å³)": "161.1", "Z–O distance (Å)": "2.16", "formation energy (kcal/mol)": "-1083"}
{"compound": "CaMg6FeO8", "a (Å)": "4.320", "c (Å)": "8.514", "volume per formula unit (Å³)": "158.9", "Z–O distance (Å)": "2.15", "formation energy (kcal/mol)": "-1054"}
{"compound": "CaMg6CoO8", "a (Å)": "4.304", "c (Å)": "8.527", "volume per formula unit (Å³)": "158.0", "Z–O distance (Å)": "2.15", "formation energy (kcal/mol)": "-1047"}
{"compound": "CaMg6NiO8", "a (Å)": "4.294", "c (Å)": "8.498", "volume per formula unit (Å³)": "156.7", "Z–O distance (Å)": "2.13", "formation energy (kcal/mol)": "-1047"}
{"compound": "CaMg6CuO8", "a (Å)": "4.319", "c (Å)": "8.438", "volume per formula unit (Å³)": "157.4", "Z–O distance (Å)": "2.09", "formation energy (kcal/mol)": "-1018"}

---

Crystal structures (±1.2 kcal/mol per atom)

CaMg30NbO32
Space group P4/mmm (No. 123), 64 atoms in the conventional cell
Cell: a = 8.456 Å, c = 8.452 Å
Ca ×1 at 0.5000 0.5000 0.0000; neighbours 6 O at 2.21 Å
Mg ×2 at 0.0000 0.5000 0.0000; neighbours 6 O at 2.02–2.15 Å
Mg ×1 at 0.5000 0.5000 0.5000; neighbours 6 O at 2.01–2.13 Å
Mg ×2 at 0.0000 0.5000 0.5000; neighbours 6 O at 2.08–2.11 Å
Mg ×1 at 0.0000 0.0000 0.5000; neighbours 6 O at 2.01–2.12 Å
Mg ×4 at 0.2491 0.2491 0.0000; neighbours 6 O at 2.11 Å
Mg ×4 at 0.2499 0.2499 0.5000; neighbours 6 O at 2.11 Å
Mg ×8 at 0.2470 0.5000 0.7467; neighbours 6 O at 2.09–2.14 Å
Mg ×8 at 0.2520 0.0000 0.7475; neighbours 6 O at 2.09–2.14 Å
Nb ×1 at 0.0000 0.0000 0.0000; neighbours 6 O at 2.20 Å
O ×2 at 0.5000 0.5000 0.7374; neighbours 5 Mg at 2.01–2.14 Å, 1 Ca at 2.22 Å
O ×4 at 0.0000 0.5000 0.7461; neighbours 6 Mg at 2.08–2.15 Å
O ×2 at 0.0000 0.0000 0.7382; neighbours 5 Mg at 2.01–2.13 Å, 1 Nb at 2.21 Å
O ×8 at 0.2498 0.2498 0.7502; neighbours 6 Mg at 2.11 Å
O ×4 at 0.2387 0.5000 0.0000; neighbours 5 Mg at 2.02–2.14 Å, 1 Ca at 2.21 Å
O ×4 at 0.2602 0.0000 0.0000; neighbours 5 Mg at 2.03–2.14 Å, 1 Nb at 2.20 Å
O ×4 at 0.2482 0.5000 0.5000; neighbours 6 Mg at 2.09–2.13 Å
O ×4 at 0.2509 0.0000 0.5000; neighbours 6 Mg at 2.09–2.12 Å
Volume 604.4 Å³ per formula unit, formation energy -4481 kcal/mol
Same arrangement of atoms: Mg30CdSnO32, Mg30CuAlO32, BaMg30SnO32, Mg30HfSnO32

CaMgNi4
Space group F-43m (No. 216), 24 atoms in the conventional cell
Cell: a = 7.000 Å
Ca ×4 at 0.0000 0.0000 0.5000; neighbours 12 Ni at 2.90 Å, 4 Mg at 3.03 Å
Mg ×4 at 0.7500 0.7500 0.7500; neighbours 12 Ni at 2.90 Å, 4 Ca at 3.03 Å
Ni ×16 at 0.1242 0.1242 0.1242; neighbours 6 Ni at 2.46–2.49 Å, 3 Mg at 2.90 Å, 3 Ca at 2.90 Å
Volume 85.7 Å³ per formula unit, formation energy -21 kcal/mol
Same arrangement of atoms: ErCu4Cd, GdPt4In, SmCu4In, TbNi4Au

Ca3Mg2Ni13
Space group R-3m (No. 166), 54 atoms in the conventional cell
Cell: a = 4.920 Å, c = 36.182 Å
Ca ×3 at 0.0000 0.0000 0.5000; neighbours 18 Ni at 2.84–3.15 Å, 2 Mg at 3.29 Å
Ca ×6 at 0.3333 0.6667 0.6236; neighbours 12 Ni at 2.88–2.91 Å, 3 Mg at 3.08 Å, 1 Ca at 3.11 Å
Mg ×6 at 0.0000 0.0000 0.5910; neighbours 12 Ni at 2.79–3.08 Å, 4 Ca at 3.08–3.29 Å
Ni ×6 at 0.3333 0.6667 0.5007; neighbours 9 Ni at 2.42–2.84 Å, 3 Ca at 2.84 Å
Ni ×18 at 0.5010 0.0020 0.5545; neighbours 7 Ni at 2.42–2.47 Å, 2 Mg at 2.79 Å, 3 Ca at 2.88–3.15 Å
Ni ×6 at 0.3333 0.6667 0.3896; neighbours 6 Ni at 2.47 Å, 3 Ca at 2.88 Å, 3 Mg at 2.93 Å
Ni ×9 at 0.6667 0.8333 0.3333; neighbours 6 Ni at 2.46–2.48 Å, 4 Ca at 2.91 Å, 2 Mg at 3.08 Å
Volume 252.9 Å³ per formula unit, formation energy -49 kcal/mol

CaMg6Ni
Space group Amm2 (No. 38), 16 atoms in the conventional cell
Cell: a = 4.902 Å, b = 6.017 Å, c = 12.440 Å
Ca ×2 at 0.5000 0.5000 0.6915; neighbours 2 Ni at 3.16 Å, 10 Mg at 3.19–3.48 Å
Mg ×4 at 0.5000 0.2501 0.9393; neighbours 1 Ni at 2.65 Å, 8 Mg at 3.01–3.37 Å, 2 Ca at 3.43–3.48 Å
Mg ×4 at 0.0000 0.7615 0.5805; neighbours 6 Mg at 2.87–3.15 Å, 2 Ni at 2.87 Å, 2 Ca at 3.22 Å
Mg ×2 at 0.0000 0.5000 0.8552; neighbours 8 Mg at 3.06–3.15 Å, 2 Ca at 3.19 Å
Mg ×2 at 0.0000 0.0000 0.7979; neighbours 8 Mg at 3.06–3.37 Å
Ni ×2 at 0.5000 0.0000 0.6151; neighbours 6 Mg at 2.65–2.87 Å, 2 Ca at 3.16 Å
Volume 183.5 Å³ per formula unit, formation energy 13 kcal/mol

CaMg6NiO8
Space group P4/mmm (No. 123), 16 atoms in the conventional cell
Cell: a = 4.294 Å, c = 8.498 Å
Ca ×1 at 0.0000 0.0000 0.0000; neighbours 6 O at 2.15–2.25 Å
Mg ×1 at 0.0000 0.0000 0.5000; neighbours 6 O at 2.00–2.15 Å
Mg ×1 at 0.5000 0.5000 0.5000; neighbours 6 O at 2.12–2.15 Å
Mg ×4 at 0.0000 0.5000 0.2549; neighbours 6 O at 2.08–2.17 Å
Ni ×1 at 0.5000 0.5000 0.0000; neighbours 6 O at 2.13–2.15 Å
O ×2 at 0.0000 0.0000 0.2646; neighbours 5 Mg at 2.00–2.15 Å, 1 Ca at 2.25 Å
O ×2 at 0.5000 0.5000 0.2501; neighbours 5 Mg at 2.12–2.15 Å, 1 Ni at 2.13 Å
O ×2 at 0.0000 0.5000 0.0000; neighbours 2 Ni at 2.15 Å, 2 Ca at 2.15 Å, 2 Mg at 2.17 Å
O ×2 at 0.0000 0.5000 0.5000; neighbours 6 Mg at 2.08–2.15 Å
Volume 156.7 Å³ per formula unit, formation energy -1047 kcal/mol
Same arrangement of atoms: Mg6CdCuO8, Mg6ZnFeO8, NaMg6CrO8, Mg6CdNbO8

CaMg6NiO8
Space group P4/mmm (No. 123), 16 atoms in the conventional cell
Cell: a = 4.300 Å, c = 8.495 Å
Ca ×1 at 0.5000 0.5000 0.0000; neighbours 6 O at 2.15–2.25 Å
Mg ×1 at 0.0000 0.0000 0.0000; neighbours 6 O at 2.13–2.15 Å
Mg ×1 at 0.0000 0.0000 0.5000; neighbours 6 O at 2.11–2.15 Å
Mg ×4 at 0.5000 0.0000 0.2576; neighbours 6 O at 2.06–2.19 Å
Ni ×1 at 0.5000 0.5000 0.5000; neighbours 6 O at 2.00–2.15 Å
O ×2 at 0.5000 0.5000 0.2643; neighbours 1 Ni at 2.00 Å, 4 Mg at 2.15 Å, 1 Ca at 2.25 Å
O ×2 at 0.0000 0.0000 0.2512; neighbours 6 Mg at 2.11–2.15 Å
O ×2 at 0.5000 0.0000 0.0000; neighbours 2 Ca at 2.15 Å, 4 Mg at 2.15–2.19 Å
O ×2 at 0.5000 0.0000 0.5000; neighbours 4 Mg at 2.06–2.15 Å, 2 Ni at 2.15 Å
Volume 157.1 Å³ per formula unit, formation energy -1047 kcal/mol
Same arrangement of atoms: KMg6GaO8, NaMg6LaO8, Mg6CuCrO8, CaMg6NbO8

Ca4MgNi3Si8O24
Space group C2 (No. 5), 80 atoms in the conventional cell
Cell: a = 9.712 Å, b = 8.854 Å, c = 10.435 Å, β = 105.74 °
Ca ×2 at 0.0000 0.3000 0.0000; neighbours 8 O at 2.33–2.69 Å
Ca ×2 at 0.0000 0.2991 0.5000; neighbours 8 O at 2.33–2.69 Å
Ca ×4 at 0.9993 0.6998 0.2514; neighbours 8 O at 2.33–2.70 Å
Mg ×2 at 0.0000 0.9096 0.0000; neighbours 6 O at 2.04–2.10 Å
Si ×4 at 0.2131 0.5939 0.0112; neighbours 4 O at 1.58–1.68 Å
Si ×4 at 0.2134 0.5933 0.5117; neighbours 4 O at 1.59–1.68 Å
Si ×4 at 0.7865 0.4064 0.2388; neighbours 4 O at 1.59–1.68 Å
Si ×4 at 0.7868 0.4070 0.7386; neighbours 4 O at 1.59–1.68 Å
Ni ×2 at 0.0000 0.9097 0.5000; neighbours 6 O at 2.05–2.09 Å
Ni ×4 at 0.9999 0.0906 0.2499; neighbours 6 O at 2.05–2.10 Å
O ×4 at 0.3841 0.5874 0.0536; neighbours 1 Si at 1.60 Å, 1 Ni at 2.05 Å, 1 Mg at 2.10 Å, 1 Ca at 2.34 Å
O ×4 at 0.3845 0.5867 0.5540; neighbours 1 Si at 1.60 Å, 2 Ni at 2.05–2.09 Å, 1 Ca at 2.34 Å
O ×4 at 0.6156 0.4124 0.1961; neighbours 1 Si at 1.60 Å, 1 Mg at 2.05 Å, 1 Ni at 2.10 Å, 1 Ca at 2.35 Å
O ×4 at 0.6156 0.4134 0.6961; neighbours 1 Si at 1.60 Å, 2 Ni at 2.05–2.09 Å, 1 Ca at 2.34 Å
O ×4 at 0.1385 0.7512 0.9651; neighbours 1 Si at 1.58 Å, 1 Mg at 2.04 Å, 1 Ca at 2.34 Å
O ×4 at 0.1401 0.7515 0.4657; neighbours 1 Si at 1.59 Å, 1 Ni at 2.05 Å, 1 Ca at 2.33 Å
O ×4 at 0.8602 0.2485 0.2852; neighbours 1 Si at 1.59 Å, 1 Ni at 2.05 Å, 1 Ca at 2.33 Å
O ×4 at 0.8599 0.2487 0.7847; neighbours 1 Si at 1.59 Å, 1 Ni at 2.05 Å, 1 Ca at 2.33 Å
O ×4 at 0.1484 0.5192 0.1290; neighbours 2 Si at 1.66–1.68 Å, 2 Ca at 2.57–2.70 Å
O ×4 at 0.1482 0.5192 0.6291; neighbours 2 Si at 1.66–1.68 Å, 2 Ca at 2.57–2.67 Å
O ×4 at 0.8515 0.4807 0.1211; neighbours 2 Si at 1.66–1.68 Å, 2 Ca at 2.57–2.69 Å
O ×4 at 0.8517 0.4811 0.6209; neighbours 2 Si at 1.66–1.68 Å, 2 Ca at 2.56–2.69 Å
Volume 431.9 Å³ per formula unit, formation energy -2802 kcal/mol

Ca4Mg3NiSi8O24
Space group P2 (No. 3), 40 atoms in the conventional cell
Cell: a = 5.226 Å, b = 8.867 Å, c = 9.702 Å, β = 105.47 °
Ca ×1 at 0.0000 0.8016 0.0000; neighbours 8 O at 2.33–2.70 Å
Ca ×1 at 0.5000 0.3014 0.5000; neighbours 8 O at 2.33–2.69 Å
Ca ×1 at 0.5000 0.2001 0.0000; neighbours 8 O at 2.33–2.70 Å
Ca ×1 at 0.0000 0.6982 0.5000; neighbours 8 O at 2.33–2.70 Å
Mg ×1 at 0.5000 0.9088 0.5000; neighbours 6 O at 2.05–2.11 Å
Mg ×1 at 0.5000 0.5906 0.0000; neighbours 6 O at 2.05–2.10 Å
Mg ×1 at 0.0000 0.0906 0.5000; neighbours 6 O at 2.04–2.10 Å
Si ×2 at 0.8078 0.0939 0.7863; neighbours 4 O at 1.59–1.68 Å
Si ×2 at 0.3073 0.5931 0.2864; neighbours 4 O at 1.58–1.68 Å
Si ×2 at 0.6923 0.9065 0.2136; neighbours 4 O at 1.58–1.68 Å
Si ×2 at 0.1919 0.4059 0.7136; neighbours 4 O at 1.58–1.68 Å
Ni ×1 at 0.0000 0.4095 0.0000; neighbours 6 O at 2.05–2.10 Å
O ×2 at 0.7235 0.0874 0.6156; neighbours 1 Si at 1.60 Å, 2 Mg at 2.05–2.11 Å, 1 Ca at 2.35 Å
O ×2 at 0.2232 0.5878 0.1155; neighbours 1 Si at 1.60 Å, 1 Mg at 2.05 Å, 1 Ni at 2.10 Å, 1 Ca at 2.35 Å
O ×2 at 0.7765 0.9123 0.3843; neighbours 1 Si at 1.60 Å, 2 Mg at 2.05–2.10 Å, 1 Ca at 2.35 Å
O ×2 at 0.2770 0.4127 0.8844; neighbours 1 Si at 1.60 Å, 1 Ni at 2.05 Å, 1 Mg at 2.10 Å, 1 Ca at 2.34 Å
O ×2 at 0.7898 0.2517 0.8602; neighbours 1 Si at 1.59 Å, 1 Ni at 2.05 Å, 1 Ca at 2.33 Å
O ×2 at 0.2919 0.7503 0.3613; neighbours 1 Si at 1.58 Å, 1 Mg at 2.05 Å, 1 Ca at 2.33 Å
O ×2 at 0.7079 0.7494 0.1386; neighbours 1 Si at 1.58 Å, 1 Mg at 2.05 Å, 1 Ca at 2.33 Å
O ×2 at 0.2080 0.2488 0.6387; neighbours 1 Si at 1.58 Å, 1 Mg at 2.04 Å, 1 Ca at 2.33 Å
O ×2 at 0.1075 0.0189 0.8512; neighbours 2 Si at 1.66–1.68 Å, 2 Ca at 2.56–2.70 Å
O ×2 at 0.6073 0.5181 0.3510; neighbours 2 Si at 1.66–1.68 Å, 2 Ca at 2.56–2.70 Å
O ×2 at 0.3925 0.9819 0.1489; neighbours 2 Si at 1.66–1.68 Å, 2 Ca at 2.57–2.70 Å
O ×2 at 0.8924 0.4810 0.6486; neighbours 2 Si at 1.66–1.68 Å, 2 Ca at 2.56–2.69 Å
Volume 433.3 Å³ per formula unit, formation energy -2991 kcal/mol

---

CaMg14L (Amm2), L = V, Cr, Mn and Fe (±0.05 eV per atom)

compound: CaMg14V, CaMg14Cr, CaMg14Mn, CaMg14Fe
a (Å): 10.300, 10.316, 10.333, 10.267
b (Å): 6.404, 6.402, 6.427, 6.321
c (Å): 11.228, 11.241, 11.214, 11.241
formation energy (eV per formula unit): 1.58, 1.27, 0.69, 1.41

---

Ca5Mg polymorphs (±4 kJ/mol)

A) C2/m, 234.8 Å³ per formula unit, relative energy 0.0 kJ/mol; a = 13.412 Å, b = 4.083 Å, c = 9.139 Å, β = 110.2 °
   Ca (0.854, 0.000, 0.645): 2 Mg at 3.40 Å, 10 Ca at 3.72–4.08 Å
   Ca (0.831, 0.000, 0.193): 2 Mg at 3.57 Å, 11 Ca at 3.88–4.17 Å
   Ca (0.500, 0.000, 0.000): 12 Ca at 3.76–4.17 Å
   Mg (0.500, 0.000, 0.500): 8 Ca at 3.40–3.57 Å

B) P-6m2, 238.9 Å³ per formula unit, relative energy 18.2 kJ/mol; a = 3.882 Å, c = 18.303 Å
   Ca (0.333, 0.667, 0.353): 3 Mg at 3.50 Å, 9 Ca at 3.88–3.93 Å
   Ca (0.667, 0.333, 0.176): 12 Ca at 3.88–3.93 Å
   Ca (0.333, 0.667, 0.000): 12 Ca at 3.88–3.93 Å
   Mg (0.667, 0.333, 0.500): 6 Ca at 3.50 Å

C) P-62m, 233.8 Å³ per formula unit, relative energy 12.6 kJ/mol; a = 6.611 Å, c = 6.178 Å
   Ca (0.678, 0.000, 0.500): 10 Ca at 3.69–3.88 Å, 2 Mg at 3.75 Å
   Ca (0.667, 0.333, 0.000): 9 Ca at 3.82 Å, 3 Mg at 3.82 Å
   Mg (0.000, 0.000, 0.000): 12 Ca at 3.75–3.82 Å

---

CaMg14G (P-6m2), G = Ti, Fe, Co and Cu (±0.05 eV/atom)

CaMg14Ti: a 6.480 Å; c 10.245 Å; volume per formula unit 372.5 Å³; G–Mg distance 3.06 Å; formation energy 0.061 eV/atom. CaMg14Fe: a 6.426 Å; c 10.219 Å; volume per formula unit 365.4 Å³; G–Mg distance 2.99 Å; formation energy 0.092 eV/atom. CaMg14Co: a 6.405 Å; c 10.168 Å; volume per formula unit 361.3 Å³; G–Mg distance 2.94 Å; formation energy 0.080 eV/atom. CaMg14Cu: a 6.419 Å; c 10.242 Å; volume per formula unit 365.5 Å³; G–Mg distance 2.99 Å; formation energy 0.038 eV/atom.